## Crystal structures (computed, machine-learned potential, ±0.05 eV/atom)

### ErAgGe
Space group P-62m (No. 189), 9 atoms in the conventional cell
Cell: a = 7.311 Å, c = 3.936 Å
Er ×3 at 0.0000 0.6117 0.5000
Ag ×2 at 0.6667 0.3333 0.0000
Ag ×1 at 0.0000 0.0000 0.5000
Ge ×3 at 0.7280 0.7280 0.0000
Volume 60.7 Å³ per formula unit, formation energy -0.444 eV/atom
Same arrangement of atoms: ZrZnGe, DyAgGe

### SmRh3B
Space group Pm-3m (No. 221), 5 atoms in the conventional cell
Cell: a = 4.185 Å
Sm ×1 at 0.0000 0.0000 0.0000
B ×1 at 0.5000 0.5000 0.5000
Rh ×3 at 0.0000 0.5000 0.5000
Volume 73.3 Å³ per formula unit, formation energy -0.723 eV/atom
Same arrangement of atoms: CeRu3C, ErRu3C, SmPd3B, PrPd3B

### MgWO3
Space group P4mm (No. 99), 5 atoms in the conventional cell
Cell: a = 4.073 Å, c = 3.846 Å
Mg ×1 at 0.0000 0.0000 0.1743
W ×1 at 0.5000 0.5000 0.1044
O ×2 at 0.0000 0.5000 0.1157
O ×1 at 0.5000 0.5000 0.6071
Volume 63.8 Å³ per formula unit, formation energy -1.985 eV/atom
Same arrangement of atoms: MgMoO3, MgOsO3

### VCrP2
Space group Pmc2_1 (No. 26), 8 atoms in the conventional cell
Cell: a = 3.120 Å, b = 6.052 Å, c = 5.424 Å
V ×2 at 0.0000 0.0583 0.5058
Cr ×2 at 0.5000 0.4386 0.4913
P ×2 at 0.5000 0.8086 0.3141
P ×2 at 0.0000 0.6779 0.6889
Volume 51.2 Å³ per formula unit, formation energy -0.705 eV/atom

### Dy5Ge2Sb2
Space group Cmce (No. 64), 36 atoms in the conventional cell
Cell: a = 14.998 Å, b = 7.843 Å, c = 7.850 Å
Dy ×16 at 0.6281 0.6633 0.1624
Dy ×4 at 0.0000 0.0000 0.5000
Ge ×8 at 0.5000 0.8598 0.3605
Sb ×8 at 0.7043 0.5000 0.5000
Volume 230.9 Å³ per formula unit, formation energy -1.138 eV/atom

### MnIr
Space group Pm-3m (No. 221), 2 atoms in the conventional cell
Cell: a = 3.023 Å
Mn ×1 at 0.5000 0.5000 0.5000
Ir ×1 at 0.0000 0.0000 0.0000
Volume 27.6 Å³ per formula unit, formation energy -0.274 eV/atom
Same arrangement of atoms: ScPt, ZrPt, DyPd, ZrCo

### Li6Zn3P4S16
Space group P2_1 (No. 4), 116 atoms in the conventional cell
Cell: a = 11.401 Å, b = 9.114 Å, c = 22.763 Å, β = 90.17 °
Li ×2 at 0.6387 0.7460 0.1855
Li ×2 at 0.6218 0.7511 0.9394
Li ×2 at 0.1241 0.5052 0.5616
Li ×2 at 0.6263 0.5039 0.5621
Li ×2 at 0.1221 0.4998 0.3120
Li ×2 at 0.6253 0.4987 0.3147
Li ×2 at 0.1212 0.5067 0.0638
Li ×2 at 0.6259 0.4882 0.0616
Li ×2 at 0.3726 0.9922 0.1900
Li ×2 at 0.8759 0.0107 0.1865
Li ×2 at 0.8767 0.4898 0.1885
Li ×2 at 0.3742 0.5124 0.9352
Zn ×2 at 0.8767 0.5006 0.6881
Zn ×2 at 0.3737 0.5071 0.6842
Zn ×2 at 0.8759 0.5030 0.4374
Zn ×2 at 0.3741 0.4984 0.4380
Zn ×2 at 0.3736 0.4992 0.1908
Zn ×2 at 0.8771 0.4904 0.9381
P ×2 at 0.8750 0.7516 0.5626
P ×2 at 0.3750 0.7525 0.5611
P ×2 at 0.8706 0.7544 0.3137
P ×2 at 0.3744 0.7486 0.3137
P ×2 at 0.8775 0.7483 0.0644
P ×2 at 0.3729 0.7470 0.0627
P ×2 at 0.1273 0.2450 0.1893
P ×2 at 0.6152 0.2526 0.1885
S ×2 at 0.9809 0.8582 0.7589
S ×2 at 0.4916 0.8655 0.7547
S ×2 at 0.9862 0.8659 0.5091
S ×2 at 0.4863 0.8665 0.5077
S ×2 at 0.2380 0.3685 0.6312
S ×2 at 0.7351 0.3667 0.6340
S ×2 at 0.9803 0.8692 0.2596
S ×2 at 0.4880 0.8673 0.2614
S ×2 at 0.2362 0.3651 0.3837
S ×2 at 0.7367 0.3641 0.3850
S ×2 at 0.9828 0.8625 0.0078
S ×2 at 0.4843 0.8708 0.0131
S ×2 at 0.2365 0.3685 0.1352
S ×2 at 0.7242 0.3685 0.1374
S ×2 at 0.2323 0.3735 0.8857
S ×2 at 0.7342 0.3648 0.8830
S ×2 at 0.2675 0.6383 0.5055
S ×2 at 0.7680 0.6383 0.5064
S ×2 at 0.2658 0.6411 0.2569
S ×2 at 0.7694 0.6279 0.2601
S ×2 at 0.5162 0.1405 0.3832
S ×2 at 0.0184 0.1367 0.3819
S ×2 at 0.2715 0.6244 0.0107
S ×2 at 0.7687 0.6276 0.0080
S ×2 at 0.5098 0.1271 0.1359
S ×2 at 0.0229 0.1340 0.1311
S ×2 at 0.2753 0.6330 0.7577
S ×2 at 0.7635 0.6289 0.7566
S ×2 at 0.5177 0.1269 0.8813
S ×2 at 0.0212 0.1308 0.8818
S ×2 at 0.5185 0.1347 0.6310
S ×2 at 0.0192 0.1407 0.6315
Volume 591.3 Å³ per formula unit, formation energy -0.889 eV/atom

### Rb2AuSbF6
Space group Fm-3m (No. 225), 40 atoms in the conventional cell
Cell: a = 9.181 Å
Rb ×8 at 0.2500 0.2500 0.7500
Sb ×4 at 0.5000 0.5000 0.0000
Au ×4 at 0.5000 0.0000 0.0000
F ×24 at 0.2349 0.0000 0.0000
Volume 193.5 Å³ per formula unit, formation energy -2.100 eV/atom

* * *

## Crystal structures (±5 kJ/mol per atom)

KCrO3F
Space group P1 (No. 1), 12 atoms in the conventional cell
Cell: a = 5.457 Å, b = 5.458 Å, c = 7.421 Å, α = 68.63 °, β = 68.98 °, γ = 89.98 °
K ×1 at 0.7504 0.2553 0.4994; neighbours 2 F at 2.68–2.72 Å, 6 O at 2.77–2.84 Å
K ×1 at 0.5087 0.4999 0.9991; neighbours 2 F at 2.68–2.71 Å, 6 O at 2.77–2.84 Å
Cr ×1 at 0.2589 0.7541 0.4964; neighbours 3 O at 1.61 Å, 1 F at 1.79 Å
Cr ×1 at 0.0043 0.9948 0.9967; neighbours 3 O at 1.61 Å, 1 F at 1.79 Å
O ×1 at 0.4060 0.7807 0.6430; neighbours 1 Cr at 1.61 Å, 2 K at 2.78–2.82 Å
O ×1 at 0.8487 0.9700 0.8545; neighbours 1 Cr at 1.61 Å, 2 K at 2.77 Å
O ×1 at 0.2922 0.1725 0.8532; neighbours 1 Cr at 1.61 Å, 2 K at 2.79–2.84 Å
O ×1 at 0.2238 0.0438 0.3526; neighbours 1 Cr at 1.61 Å, 2 K at 2.79–2.84 Å
O ×1 at 0.4250 0.5998 0.3548; neighbours 1 Cr at 1.61 Å, 2 K at 2.77 Å
O ×1 at 0.0326 0.7026 0.1416; neighbours 1 Cr at 1.61 Å, 2 K at 2.78–2.82 Å
F ×1 at 0.9348 0.5643 0.6534; neighbours 1 Cr at 1.79 Å, 2 K at 2.68–2.72 Å
F ×1 at 0.8147 0.1621 0.1554; neighbours 1 Cr at 1.79 Å, 2 K at 2.68–2.71 Å
Volume 95.0 Å³ per formula unit, formation energy -1210 kJ/mol

Mn2NiGa
Space group Fm-3m (No. 225), 16 atoms in the conventional cell
Cell: a = 5.989 Å
Mn ×8 at 0.7500 0.7500 0.2500; neighbours 4 Ni at 2.59 Å, 4 Ga at 2.59 Å, 6 Mn at 2.99 Å
Ga ×4 at 0.0000 0.0000 0.0000; neighbours 8 Mn at 2.59 Å, 6 Ni at 2.99 Å
Ni ×4 at 0.0000 0.0000 0.5000; neighbours 8 Mn at 2.59 Å, 6 Ga at 2.99 Å
Volume 53.7 Å³ per formula unit, formation energy -74 kJ/mol
Same arrangement of atoms: TcCoAl2, VRu2Zn, Mg2PdPt, Li2ZnCd

InCN2
Space group R-3m (No. 166), 12 atoms in the conventional cell
Cell: a = 3.644 Å, c = 14.835 Å
In ×3 at 0.6667 0.3333 0.3333; neighbours 6 N at 2.44 Å
C ×3 at 0.0000 0.0000 0.5000; neighbours 2 N at 1.24 Å
N ×6 at 0.0000 0.0000 0.4165; neighbours 1 C at 1.24 Å, 3 In at 2.44 Å
Volume 56.9 Å³ per formula unit, formation energy 133 kJ/mol
Same arrangement of atoms: SnCN2